Crystal structures of MgV5O12 (computed, ±3 kcal/mol)

a) P1, 190.3 Å³ per formula unit, energy above the lowest 18.4 kcal/mol
   Mg: 6 O at 2.00–2.14 Å
   V: 6 O at 1.63–2.33 Å, 0 to 1 V at 2.85 Å
   O: 2 to 3 V at 1.63–2.33 Å, 0 to 1 Mg at 2.00–2.14 Å

b) P1, 200.8 Å³ per formula unit, energy above the lowest 21.4 kcal/mol
   Mg: 5 O at 1.96–2.07 Å
   V: 6 O at 1.62–2.47 Å, 0 to 2 V at 2.78–2.84 Å
   O: 2 to 3 V at 1.62–2.47 Å, 0 to 1 Mg at 1.96–2.07 Å

c) P1, 189.0 Å³ per formula unit, energy above the lowest 0.0 kcal/mol
   Mg: 6 O at 1.99–2.16 Å
   V: 6 O at 1.62–2.54 Å
   O: 2 to 3 V at 1.62–2.54 Å, 0 to 1 Mg at 1.99–2.16 Å

d) P1, 206.5 Å³ per formula unit, energy above the lowest 34.9 kcal/mol
   Mg: 4 O at 1.97–1.98 Å
   V: 5 to 6 O at 1.65–2.62 Å, 1 to 2 V at 2.70–2.84 Å
   O: 2 to 3 V at 1.65–2.62 Å, 0 to 1 Mg at 1.97–1.98 Å

e) P1, 239.1 Å³ per formula unit, energy above the lowest 12.2 kcal/mol
   Mg: 6 O at 2.03–2.21 Å
   V: 4 to 6 O at 1.63–2.13 Å
   O: 1 to 2 V at 1.63–2.13 Å, 0 to 1 Mg at 2.03–2.21 Å

f) P1, 232.1 Å³ per formula unit, energy above the lowest 28.7 kcal/mol
   Mg: 6 O at 2.01–2.24 Å
   V: 4 to 6 O at 1.64–2.31 Å
   O: 1 to 2 V at 1.64–2.31 Å, 0 to 1 Mg at 2.01–2.24 Å

* * *

Crystal structures of MgV8P12O48 (±40 kJ/mol)

A) P1, 803.9 Å³ per formula unit, relative energy 0.0 kJ/mol
   Mg: 6 O at 2.00–2.27 Å
   V: 6 O at 1.77–2.05 Å
   P: 4 O at 1.50–1.58 Å
   O: 1 P at 1.50–1.58 Å, 1 V at 1.77–2.05 Å, 0 to 1 Mg at 2.00–2.27 Å

B) P1, 812.2 Å³ per formula unit, relative energy 23.4 kJ/mol
   Mg: 5 O at 1.94–2.15 Å
   V: 6 O at 1.74–2.10 Å
   P: 4 O at 1.49–1.58 Å
   O: 1 P at 1.49–1.58 Å, 1 V at 1.74–2.10 Å, 0 to 1 Mg at 1.94–2.15 Å

C) P1, 810.4 Å³ per formula unit, relative energy 11.7 kJ/mol
   Mg: 6 O at 1.98–2.46 Å
   V: 6 O at 1.74–2.06 Å
   P: 4 O at 1.49–1.58 Å
   O: 1 P at 1.49–1.58 Å, 1 V at 1.74–2.06 Å, 0 to 1 Mg at 1.98–2.46 Å

* * *

Crystal structures of MgVC2O6 (±7 meV/atom)

1) R3, 100.3 Å³ per formula unit, relative energy 78 meV/atom
   Mg: 6 O at 2.08–2.13 Å
   V: 6 O at 2.12–2.14 Å
   C: 3 O at 1.28 Å
   C: 3 O at 1.28 Å
   O: 1 C at 1.28 Å, 1 Mg at 2.13 Å, 1 V at 2.14 Å
   O: 1 C at 1.28 Å, 1 Mg at 2.08 Å, 1 V at 2.12 Å
2) R-3, 94.0 Å³ per formula unit, relative energy 0 meV/atom
   Mg: 6 O at 2.08 Å
   V: 6 O at 2.15 Å
   C: 3 O at 1.28 Å
   O: 1 C at 1.28 Å, 1 Mg at 2.08 Å, 1 V at 2.15 Å

* * *

Crystal structures of MgVCl2O (±0.8 kcal/mol)

1) Immm, 89.9 Å³ per formula unit, relative energy 0.0 kcal/mol
   Mg: 2 O at 1.94 Å, 4 Cl at 2.65 Å
   V: 2 O at 2.11 Å, 4 Cl at 2.52 Å
   Cl: 2 V at 2.52 Å, 2 Mg at 2.65 Å
   O: 2 Mg at 1.94 Å, 2 V at 2.11 Å
2) P1, 124.0 Å³ per formula unit, relative energy 45.3 kcal/mol
   Mg: 4 Cl at 2.32 Å
   V: 2 O at 1.82 Å
   Cl: 2 Mg at 2.32 Å
   Cl: 2 Mg at 2.32 Å
   O: 2 V at 1.82 Å
3) Cm, 88.3 Å³ per formula unit, relative energy 18.1 kcal/mol
   Mg: 1 O at 1.89 Å, 5 Cl at 2.48–2.58 Å
   V: 2 O at 1.92–2.05 Å, 2 Cl at 2.53 Å
   Cl: 1 Mg at 2.48 Å, 2 V at 2.53 Å
   Cl: 4 Mg at 2.55–2.58 Å
   O: 1 Mg at 1.89 Å, 2 V at 1.92–2.05 Å

* * *

Crystal structures of MgVF5 (±7 meV/atom)

A) P2_1/c, 83.5 Å³ per formula unit, relative energy 9 meV/atom; a = 5.005 Å, b = 9.563 Å, c = 7.404 Å, β = 109.5 °
   Mg (0.527, 0.013, 0.726): 6 F at 1.92–2.18 Å
   V (0.108, 0.758, 0.875): 6 F at 1.86–2.02 Å
   F (0.411, 0.884, 0.891): 1 V at 1.91 Å, 1 Mg at 1.95 Å
   F (0.357, 0.607, 0.991): 1 V at 1.91 Å, 2 Mg at 2.02–2.09 Å
   F (0.136, 0.404, 0.738): 1 V at 1.86 Å, 1 Mg at 1.92 Å
   F (0.211, 0.140, 0.660): 1 V at 1.90 Å, 1 Mg at 1.92 Å
   F (0.160, 0.673, 0.640): 2 V at 2.00 Å, 1 Mg at 2.18 Å
B) C2/c, 84.6 Å³ per formula unit, relative energy 0 meV/atom; a = 8.443 Å, b = 6.070 Å, c = 7.379 Å, β = 116.4 °
   Mg (0.500, 0.030, 0.250): 5 F at 1.91–2.09 Å
   V (0.000, 0.000, 0.000): 6 F at 1.89–2.00 Å
   F (0.000, 0.126, 0.750): 2 V at 2.00 Å, 1 Mg at 2.09 Å
   F (0.748, 0.464, 0.636): 1 V at 1.89 Å, 1 Mg at 1.91 Å
   F (0.521, 0.196, 0.951): 1 V at 1.90 Å, 1 Mg at 1.97 Å

* * *

Crystal structures of MgVMoO5 (±5 kJ/mol)

A) P1, 90.6 Å³ per formula unit, energy above the lowest 119.7 kJ/mol; a = 3.792 Å, b = 3.836 Å, c = 6.304 Å, α = 81.2 °, β = 87.8 °, γ = 89.2 °
   Mg (0.488, 0.313, 0.043): 5 O at 1.97–2.20 Å
   V (0.062, 0.207, 0.694): 6 O at 1.69–2.13 Å
   Mo (0.974, 0.815, 0.310): 6 O at 1.94–2.18 Å
   O (0.989, 0.177, 0.008): 2 Mg at 1.97–2.00 Å, 1 V at 1.98 Å, 1 Mo at 2.18 Å
   O (0.502, 0.213, 0.723): 2 V at 1.69–2.13 Å, 1 Mg at 2.11 Å
   O (0.995, 0.285, 0.386): 2 Mo at 1.94–2.02 Å, 1 V at 1.94 Å
   O (0.001, 0.726, 0.629): 2 V at 1.97–1.98 Å, 1 Mo at 1.99 Å
   O (0.488, 0.764, 0.206): 2 Mo at 2.00–2.05 Å, 2 Mg at 2.14–2.20 Å
B) Cm, 91.5 Å³ per formula unit, energy above the lowest 20.8 kJ/mol; a = 9.745 Å, b = 3.887 Å, c = 6.238 Å, β = 129.3 °
   Mg (0.640, 0.500, 0.575): 6 O at 1.95–2.47 Å
   V (0.513, 0.000, 0.800): 6 O at 1.85–2.36 Å
   Mo (0.330, 0.000, 0.188): 6 O at 1.81–2.02 Å
   O (0.286, 0.000, 0.462): 1 V at 1.85 Å, 1 Mg at 1.95 Å, 1 Mo at 2.01 Å
   O (0.572, 0.500, 0.853): 2 V at 1.99 Å, 1 Mo at 2.01 Å, 1 Mg at 2.22 Å
   O (0.904, 0.500, 0.984): 1 Mo at 1.81 Å, 1 V at 2.00 Å, 1 Mg at 2.20 Å
   O (0.580, 0.000, 0.551): 2 Mg at 2.01 Å, 1 Mo at 2.02 Å, 1 V at 2.03 Å
   O (0.317, 0.500, 0.187): 2 Mo at 1.95 Å, 1 V at 2.36 Å, 1 Mg at 2.47 Å
C) P1, 87.5 Å³ per formula unit, energy above the lowest 0.0 kJ/mol; a = 4.005 Å, b = 5.004 Å, c = 5.038 Å, α = 76.2 °, β = 68.1 °, γ = 70.4 °
   Mg (0.743, 0.546, 0.835): 6 O at 1.92–2.28 Å
   V (0.500, 0.198, 0.575): 6 O at 1.80–2.16 Å, 1 Mo at 2.55 Å
   Mo (0.338, 0.849, 0.381): 6 O at 1.77–2.08 Å, 1 V at 2.55 Å
   O (0.276, 0.569, 0.743): 1 V at 2.01 Å, 1 Mo at 2.01 Å, 2 Mg at 2.04 Å
   O (0.015, 0.179, 0.614): 2 V at 1.91–2.11 Å, 1 Mo at 2.03 Å, 1 Mg at 2.13 Å
   O (0.437, 0.975, 0.008): 1 Mo at 1.77 Å, 1 V at 2.16 Å, 1 Mg at 2.28 Å
   O (0.583, 0.444, 0.247): 1 V at 1.80 Å, 1 Mg at 1.92 Å, 1 Mo at 2.08 Å
   O (0.811, 0.827, 0.446): 1 V at 1.96 Å, 2 Mo at 2.00–2.05 Å, 1 Mg at 2.11 Å